Crystal structure (computed, ±0.05 eV/atom)

SrOsN2
Space group P2_1/c (No. 14), 16 atoms in the conventional cell
Cell: a = 6.429 Å, b = 7.622 Å, c = 5.117 Å, β = 110.21 °
Sr ×4; neighbours 8 N at 2.52–3.28 Å
Os ×4; neighbours 4 N at 1.86–2.02 Å
N ×4; neighbours 2 Os at 1.99 Å, 4 Sr at 2.52–3.15 Å
N ×4; neighbours 2 Os at 1.86–2.02 Å, 4 Sr at 2.56–3.28 Å
Volume 58.8 Å³ per formula unit, formation energy -0.076 eV/atom